## Mixtures of solids and their lowest-energy products at 0 K (calculated)

3 GeTe + Pr2Te3 ⟶ 3 Ge + 2 PrTe3
Formation energies (eV): GeTe -0.13; Pr2Te3 -8.60; Ge 0.00; PrTe3 -4.70.
ΔE = 3×(0.00) + 2×(-4.70) − 3×(-0.13) − 1×(-8.60) = -0.41 ± 0.4 eV

3 BaF2 + 2 InF3 ⟶ Ba3In2F12
Formation energies (eV): BaF2 -12.581; InF3 -10.994; Ba3In2F12 -60.787.
ΔE = 1×(-60.787) − 3×(-12.581) − 2×(-10.994) ≈ -1.06 ± 0.12 eV

3 CuSe + P2Se5 ⟶ 3 Se + PSe + Cu3PSe4
Formation energies (eV): CuSe -0.433; P2Se5 -0.267; Se 0.000; PSe -0.178; Cu3PSe4 -2.162.
ΔE = 3×(0.000) + 1×(-0.178) + 1×(-2.162) − 3×(-0.433) − 1×(-0.267) ≈ -0.77 ± 0.5 eV

2 BBr3 + 3 Be ⟶ 2 B + 3 BeBr2
Formation energies (eV): BBr3 -2.419; Be 0.000; B 0.000; BeBr2 -3.672.
ΔE = 2×(0.000) + 3×(-3.672) − 2×(-2.419) − 3×(0.000) ≈ -6.18 ± 0.2 eV

PdF4 + CrF3: no products of lower energy found

DyI3 + Nb: no products of lower energy found

PtTe2 + Na2Te: no products of lower energy found
TbCl3 + Re: no products of lower energy found
CdS + Ru: no products of lower energy found
ErI3 + SbI3: no products of lower energy found
HoN + Si3N4: no products of lower energy found
CuSe + Eu -> Cu + EuSe   -4.30 ± 0.12 eV